## Crystal structure (calculated, from a machine-learned potential, ±0.05 eV per atom)

### KBi3
Space group Pm-3m (No. 221), 4 atoms in the conventional cell
Cell: a = 5.012 Å
K ×1 at 0.0000 0.0000 0.0000; neighbours 12 Bi at 3.54 Å, 6 K at 5.01 Å
Bi ×3 at 0.0000 0.5000 0.5000; neighbours 8 Bi at 3.54 Å, 4 K at 3.54 Å
Volume 125.9 Å³ per formula unit, formation energy -0.69 eV per formula unit
Same arrangement of atoms: ThSn3, TiRu3, ScIr3, ZrOs3

## Crystal structure (±0.03 eV/atom)

### Na5LiFe2C2P2O14
Space group P2_1 (No. 4), 52 atoms in the conventional cell
Cell: a = 8.799 Å, b = 6.527 Å, c = 10.221 Å, β = 90.53 °
Na ×2 at 0.5831 0.2578 0.8710
Na ×2 at 0.5854 0.2520 0.3669
Na ×2 at 0.7581 0.9927 0.1237
Na ×2 at 0.7608 0.0045 0.6261
Na ×2 at 0.7609 0.5000 0.6263
Li ×2 at 0.7957 0.4580 0.1466
Fe ×2 at 0.8449 0.7449 0.8631
Fe ×2 at 0.8527 0.7500 0.3572
P ×2 at 0.9155 0.2436 0.9035
P ×2 at 0.9168 0.2515 0.3954
C ×2 at 0.5460 0.7630 0.8826
C ×2 at 0.5597 0.7536 0.3873
O ×2 at 0.5994 0.2788 0.1156
O ×2 at 0.5848 0.2512 0.6007
O ×2 at 0.6168 0.7478 0.7726
O ×2 at 0.6208 0.7621 0.2739
O ×2 at 0.6251 0.7594 0.9885
O ×2 at 0.6470 0.7471 0.4893
O ×2 at 0.8135 0.0586 0.8694
O ×2 at 0.8282 0.4330 0.8538
O ×2 at 0.8230 0.0610 0.3576
O ×2 at 0.8195 0.4359 0.3494
O ×2 at 0.9346 0.2584 0.0538
O ×2 at 0.9272 0.7230 0.1586
O ×2 at 0.9369 0.2581 0.5454
O ×2 at 0.9287 0.7539 0.6698
Volume 293.5 Å³ per formula unit, formation energy -2.181 eV/atom